# Crystal structure (computed, ±0.05 eV/atom)

### W5Ir4B20
Space group P-6m2 (No. 187), 29 atoms in the conventional cell
Cell: a = 2.941 Å, c = 35.888 Å
B ×2 at 0.3333 0.6667 0.1275
B ×2 at 0.3333 0.6667 0.9581
B ×2 at 0.3333 0.6667 0.7503
B ×2 at 0.3333 0.6667 0.5427
B ×2 at 0.3333 0.6667 0.3351
B ×2 at 0.0000 0.0000 0.9768
B ×2 at 0.0000 0.0000 0.7692
B ×2 at 0.0000 0.0000 0.5615
B ×2 at 0.0000 0.0000 0.3539
B ×2 at 0.0000 0.0000 0.1460
Ir ×2 at 0.3333 0.6667 0.8114
Ir ×2 at 0.3333 0.6667 0.6038
W ×2 at 0.0000 0.0000 0.0842
W ×2 at 0.0000 0.0000 0.7076
W ×1 at 0.0000 0.0000 0.5000
Volume 268.8 Å³ per formula unit, formation energy -0.110 eV/atom